Crystal structure (calculated, machine-learned potential, ±0.03 eV/atom)

### CuNi3O4
Space group C2/m (No. 12), 16 atoms in the conventional cell
Cell: a = 5.235 Å, b = 2.879 Å, c = 9.787 Å, β = 95.37 °
Cu ×2 at 0.5000 0.5000 0.0000; neighbours 4 O at 1.98 Å
Ni ×4 at 0.7071 0.5000 0.7468; neighbours 6 O at 2.03–2.12 Å
Ni ×2 at 0.5000 0.0000 0.5000; neighbours 6 O at 2.07–2.11 Å
O ×4 at 0.6469 0.5000 0.3771; neighbours 6 Ni at 2.07–2.12 Å
O ×4 at 0.9542 0.5000 0.1340; neighbours 2 Cu at 1.98 Å, 3 Ni at 2.03–2.08 Å
Volume 73.4 Å³ per formula unit, formation energy -1.116 eV/atom